Crystal structures (calculated, ±1.2 kcal/mol per atom)

Dy10Al4Ge11
Space group C2/m (No. 12), 50 atoms in the conventional cell
Cell: a = 10.472 Å, b = 4.054 Å, c = 24.867 Å, β = 98.38 °
Dy ×4 at 0.1503 0.5000 0.9433; neighbours 9 Ge at 2.96–3.73 Å, 1 Al at 3.59 Å, 8 Dy at 3.69–4.52 Å
Dy ×4 at 0.2573 0.0000 0.7408; neighbours 6 Ge at 3.01 Å, 4 Al at 3.19–3.49 Å, 7 Dy at 3.65–4.05 Å
Dy ×4 at 0.8703 0.0000 0.5421; neighbours 6 Ge at 3.00–3.02 Å, 4 Al at 3.22–3.48 Å, 7 Dy at 3.64–4.05 Å
Dy ×4 at 0.5953 0.5000 0.1449; neighbours 7 Ge at 2.98–3.60 Å, 3 Al at 3.23–3.47 Å, 7 Dy at 3.65–4.05 Å
Dy ×4 at 0.9834 0.5000 0.3436; neighbours 6 Ge at 3.00–3.02 Å, 4 Al at 3.21–3.47 Å, 7 Dy at 3.64–4.05 Å
Al ×4 at 0.9175 0.5000 0.2027; neighbours 4 Ge at 2.63 Å, 8 Dy at 3.19–3.59 Å
Al ×4 at 0.8066 0.0000 0.4007; neighbours 4 Ge at 2.63 Å, 8 Dy at 3.21–3.48 Å
Ge ×4 at 0.3627 0.0000 0.9386; neighbours 3 Ge at 2.56–2.80 Å, 6 Dy at 2.96–3.02 Å
Ge ×4 at 0.9704 0.0000 0.7415; neighbours 1 Ge at 2.56 Å, 2 Al at 2.63 Å, 6 Dy at 3.00–3.02 Å
Ge ×4 at 0.0840 0.5000 0.5430; neighbours 1 Ge at 2.56 Å, 2 Al at 2.63 Å, 6 Dy at 3.00–3.02 Å
Ge ×4 at 0.8109 0.0000 0.1454; neighbours 1 Ge at 2.56 Å, 2 Al at 2.63 Å, 6 Dy at 2.98–3.07 Å
Ge ×4 at 0.6971 0.5000 0.3445; neighbours 1 Ge at 2.56 Å, 2 Al at 2.63 Å, 6 Dy at 3.00–3.02 Å
Ge ×2 at 0.0000 0.0000 0.0000; neighbours 4 Ge at 2.80 Å, 8 Dy at 3.04–3.73 Å
Volume 522.3 Å³ per formula unit, formation energy -474 kcal/mol

V3OF11
Space group P1 (No. 1), 30 atoms in the conventional cell
Cell: a = 4.986 Å, b = 5.393 Å, c = 13.969 Å, α = 81.24 °, β = 89.87 °, γ = 89.54 °
V ×1 at 0.0342 0.9977 0.0020; neighbours 6 F at 1.70–2.01 Å
V ×1 at 0.5226 0.8542 0.3347; neighbours 5 F at 1.72–1.93 Å, 1 O at 2.15 Å
V ×1 at 0.9925 0.6634 0.6657; neighbours 6 F at 1.72–1.94 Å
V ×1 at 0.5401 0.4984 0.9987; neighbours 1 O at 1.58 Å, 5 F at 1.81–2.02 Å
V ×1 at 0.0318 0.3788 0.3267; neighbours 1 O at 1.59 Å, 5 F at 1.73–2.22 Å
V ×1 at 0.4926 0.1634 0.6657; neighbours 6 F at 1.72–1.93 Å
O ×1 at 0.5975 0.5323 0.8860; neighbours 1 V at 1.58 Å
O ×1 at 0.1992 0.6287 0.2958; neighbours 2 V at 1.59–2.15 Å
F ×1 at 0.1909 0.9673 0.6344; neighbours 2 V at 1.91–1.93 Å
F ×1 at 0.3254 0.8147 0.9667; neighbours 2 V at 1.86–2.00 Å
F ×1 at 0.6905 0.8577 0.7000; neighbours 2 V at 1.91–1.93 Å
F ×1 at 0.1089 0.9639 0.1223; neighbours 1 V at 1.70 Å
F ×1 at 0.3611 0.7984 0.4447; neighbours 1 V at 1.72 Å
F ×1 at 0.0977 0.6309 0.7844; neighbours 1 V at 1.72 Å
F ×1 at 0.6040 0.8550 0.2152; neighbours 1 V at 1.72 Å
F ×1 at 0.8680 0.6906 0.5501; neighbours 1 V at 1.72 Å
F ×1 at 0.2932 0.4722 0.6325; neighbours 2 V at 1.91–1.93 Å
F ×1 at 0.2296 0.2880 0.9664; neighbours 2 V at 1.85–2.02 Å
F ×1 at 0.8119 0.6872 0.0375; neighbours 2 V at 1.83–2.01 Å
F ×1 at 0.7161 0.5408 0.3668; neighbours 2 V at 1.92 Å
F ×1 at 0.7924 0.3551 0.6981; neighbours 2 V at 1.92–1.94 Å
F ×1 at 0.3395 0.4824 0.1075; neighbours 1 V at 1.81 Å
F ×1 at 0.1117 0.3012 0.4481; neighbours 1 V at 1.73 Å
F ×1 at 0.3723 0.1400 0.7824; neighbours 1 V at 1.72 Å
F ×1 at 0.8633 0.3461 0.2212; neighbours 1 V at 1.73 Å
F ×1 at 0.6031 0.1876 0.5483; neighbours 1 V at 1.72 Å
F ×1 at 0.8713 0.0193 0.8922; neighbours 1 V at 1.72 Å
F ×1 at 0.3070 0.1521 0.2987; neighbours 2 V at 1.91–1.93 Å
F ×1 at 0.7261 0.2071 0.0385; neighbours 2 V at 1.83–2.01 Å
F ×1 at 0.8056 0.0253 0.3690; neighbours 2 V at 1.80–2.22 Å
Volume 185.6 Å³ per formula unit, formation energy -955 kcal/mol

Yb2ZnGe
Space group Fm-3m (No. 225), 16 atoms in the conventional cell
Cell: a = 7.155 Å
Yb ×8 at 0.2500 0.2500 0.7500; neighbours 4 Ge at 3.10 Å, 4 Zn at 3.10 Å, 6 Yb at 3.58 Å
Zn ×4 at 0.5000 0.0000 0.0000; neighbours 8 Yb at 3.10 Å
Ge ×4 at 0.0000 0.5000 0.5000; neighbours 8 Yb at 3.10 Å
Volume 91.6 Å³ per formula unit, formation energy -46 kcal/mol
Same arrangement of atoms: Eu2HgBi, Pr2HgTl, LiSr2In, Pr2CdSn

AgCrZrS4
Space group Pmn2_1 (No. 31), 28 atoms in the conventional cell
Cell: a = 3.588 Å, b = 11.271 Å, c = 13.042 Å
Zr ×2 at 0.0000 0.7980 0.1152; neighbours 6 S at 2.51–2.58 Å
Zr ×2 at 0.0000 0.8223 0.5862; neighbours 6 S at 2.47–2.70 Å
Cr ×2 at 0.5000 0.6946 0.8909; neighbours 6 S at 2.36–2.47 Å
Cr ×2 at 0.5000 0.6514 0.4050; neighbours 6 S at 2.40–2.48 Å
Ag ×2 at 0.5000 0.5160 0.6897; neighbours 8 S at 2.71–3.05 Å
Ag ×2 at 0.0000 0.9993 0.3276; neighbours 7 S at 2.86–2.93 Å
S ×2 at 0.0000 0.6955 0.2888; neighbours 2 Cr at 2.40 Å, 1 Zr at 2.54 Å, 1 Ag at 2.71 Å
S ×2 at 0.5000 0.7753 0.7152; neighbours 1 Cr at 2.47 Å, 2 Zr at 2.52 Å, 2 Ag at 2.93 Å
S ×2 at 0.5000 0.6520 0.0682; neighbours 1 Cr at 2.36 Å, 2 Zr at 2.51 Å, 2 Ag at 3.05 Å
S ×2 at 0.0000 0.8377 0.9242; neighbours 2 Cr at 2.45 Å, 1 Zr at 2.53 Å, 2 Ag at 2.86 Å
S ×2 at 0.0000 0.6150 0.5243; neighbours 2 Cr at 2.41 Å, 1 Zr at 2.47 Å, 2 Ag at 3.02 Å
S ×2 at 0.5000 0.8643 0.4535; neighbours 1 Cr at 2.48 Å, 2 Zr at 2.54 Å, 2 Ag at 2.87 Å
S ×2 at 0.0000 0.5566 0.8510; neighbours 3 Cr at 2.43–2.45 Å, 2 Ag at 2.80 Å
S ×2 at 0.5000 0.9539 0.1603; neighbours 3 Zr at 2.58–2.70 Å, 2 Ag at 2.87 Å
Volume 131.9 Å³ per formula unit, formation energy -168 kcal/mol

AgAu
Space group P-6m2 (No. 187), 2 atoms in the conventional cell
Cell: a = 2.855 Å, c = 4.722 Å
Ag ×1 at 0.6667 0.3333 0.0000; neighbours 6 Ag at 2.85 Å, 6 Au at 2.88 Å
Au ×1 at 0.3333 0.6667 0.5000; neighbours 6 Au at 2.85 Å, 6 Ag at 2.88 Å
Volume 33.3 Å³ per formula unit, formation energy -2 kcal/mol
Same arrangement of atoms: MoCo, YZr, OsHg, TbPu

CeNi2Cu2Al
Space group Cmmm (No. 65), 12 atoms in the conventional cell
Cell: a = 5.153 Å, b = 8.649 Å, c = 4.088 Å
Ce ×2 at 0.0000 0.0000 0.0000; neighbours 6 Ni at 2.92 Å, 8 Cu at 3.24 Å, 4 Al at 3.29 Å, 6 Ce at 4.09–5.03 Å
Al ×2 at 0.5000 0.0000 0.5000; neighbours 4 Ni at 2.48 Å, 4 Cu at 2.52 Å, 4 Ce at 3.29 Å
Cu ×4 at 0.7500 0.2500 0.5000; neighbours 2 Al at 2.52 Å, 4 Ni at 2.53 Å, 2 Cu at 2.58 Å, 4 Ce at 3.24 Å
Ni ×4 at 0.5000 0.8380 0.0000; neighbours 2 Al at 2.48 Å, 4 Cu at 2.53 Å, 3 Ni at 2.80–2.99 Å, 3 Ce at 2.92 Å
Volume 91.1 Å³ per formula unit, formation energy -55 kcal/mol